Reactions of solids, 0 K (computed, machine-learned potential)

SrI2 + KI ⟶ KSrI3   -0.01 ± 0.04 eV
5 Li2S + 7 B2S3 ⟶ 2 Li5B7S13   -1.55 ± 0.9 eV
MnS + 2 CdS ⟶ Cd2MnS3   0.05 ± 0.14 eV
3 MgO + 2 CO2 ⟶ Mg3C2O7   -0.53 ± 0.2 eV
3 Bi2S3 + Rb2S ⟶ 2 RbBi3S5   -0.31 ± 0.4 eV
K2Se + Ag2Se ⟶ 2 KAgSe   -0.54 ± 0.18 eV
4 SrCl2 + CaCl2 ⟶ Sr4CaCl10   0.16 ± 0.11 eV
4 Na2O + Gd2O3 ⟶ Na8Gd2O7   0.82 ± 0.3 eV

---

Mixtures of solids and their lowest-energy products at 0 K

SrI2 + HoI3: no products of lower energy found

In2Se3 + Bi2Se3: no products of lower energy found

2 BiCl3 + TlCl -> TlBi2Cl7
Formation energies (kcal/mol): BiCl3 -93; TlCl -48; TlBi2Cl7 -240.
ΔE = 1×(-240) − 2×(-93) − 1×(-48) = -6 ± 1.7 kcal/mol

---

Median bond lengths in relaxed crystals

| bond | neighbours | average length, median (Å) | average length, middle 80% (Å) | crystals | example |
| --- | --- | --- | --- | --- | --- |
| Sr–I | 6 | 3.25 | 3.24–3.29 | 42 | BaSrI4 |
| Sr–I | 7 | 3.36 | 3.33–3.42 | 23 | RbSr2I5 |
| Sr–I | 8 | 3.44 | 3.41–3.46 | 24 | TlSr2I5 |

---

Mixtures of solids and their lowest-energy products at 0 K

SrI2 + PbI2: no products of lower energy found
Al2O3 + PtO2: no products of lower energy found
MgS + Yb2S3: no products of lower energy found
3 GeO2 + 4 Dy → 3 Ge + 2 Dy2O3   -479 ± 6 kcal/mol